## Relaxed crystal structure (computed, ±0.03 eV per atom)

### BaPdO3
Space group P1 (No. 1), 5 atoms in the conventional cell
Cell: a = 4.016 Å, b = 4.032 Å, c = 4.069 Å, α = 89.22 °, β = 89.44 °, γ = 89.49 °
Ba ×1 at 0.9970 0.9953 0.9925
Pd ×1 at 0.4854 0.4771 0.4693
O ×1 at 0.5142 0.5240 0.9930
O ×1 at 0.9954 0.5106 0.5201
O ×1 at 0.5079 0.9931 0.5252
Volume 65.9 Å³ per formula unit, formation energy −7.30 eV per formula unit